## Crystal structures (calculated, from a machine-learned potential, ±3 kJ/mol per atom)

### La2TeO6
Space group R-3 (No. 148), 27 atoms in the conventional cell
Cell: a = 5.796 Å, c = 13.041 Å
La ×6 at 0.6667 0.3333 0.0796; neighbours 12 O at 2.40–3.41 Å
Te ×3 at 0.0000 0.0000 0.0000; neighbours 6 O at 1.91 Å
O ×18 at 0.0368 0.6051 0.7495; neighbours 1 Te at 1.91 Å, 4 La at 2.40–3.41 Å
Volume 126.5 Å³ per formula unit, formation energy -2356 kJ/mol

### La2TeO2
Space group I4/mmm (No. 139), 10 atoms in the conventional cell
Cell: a = 4.097 Å, c = 13.029 Å
La ×4 at 0.0000 0.0000 0.6580; neighbours 4 O at 2.37 Å, 4 Te at 3.55 Å
Te ×2 at 0.0000 0.0000 0.0000; neighbours 8 La at 3.55 Å
O ×4 at 0.5000 0.0000 0.7500; neighbours 4 La at 2.37 Å
Volume 109.3 Å³ per formula unit, formation energy -1593 kJ/mol

* * *

## Crystal structures (±0.03 eV/atom)

### La2Te4O11
Space group C2/c (No. 15), 68 atoms in the conventional cell
Cell: a = 12.773 Å, b = 5.278 Å, c = 16.370 Å, β = 105.93 °
La ×8 at 0.1184 0.2562 0.5380; neighbours 8 O at 2.41–2.64 Å
Te ×8 at 0.1185 0.7306 0.7038; neighbours 3 O at 1.83–1.98 Å
Te ×8 at 0.1311 0.2785 0.8709; neighbours 3 O at 1.87 Å
O ×4 at 0.0000 0.8562 0.7500; neighbours 2 Te at 1.98 Å
O ×8 at 0.3524 0.5517 0.8258; neighbours 1 Te at 1.83 Å, 1 La at 2.41 Å
O ×8 at 0.9733 0.5995 0.8971; neighbours 1 Te at 1.88 Å, 2 La at 2.54–2.64 Å
O ×8 at 0.0732 0.1252 0.9516; neighbours 1 Te at 1.87 Å, 2 La at 2.44–2.59 Å
O ×8 at 0.7490 0.4322 0.3701; neighbours 1 Te at 1.87 Å, 1 La at 2.54 Å
O ×8 at 0.2067 0.4634 0.4408; neighbours 1 Te at 1.87 Å, 2 La at 2.45 Å
Volume 265.3 Å³ per formula unit, formation energy -2.049 eV/atom

---

### La2TeO6
Space group P2_12_12_1 (No. 19), 36 atoms in the conventional cell
Cell: a = 5.503 Å, b = 9.420 Å, c = 10.330 Å
La ×4 at 0.5284 0.6048 0.9555; neighbours 9 O at 2.37–3.34 Å
La ×4 at 0.5276 0.7183 0.3589; neighbours 7 O at 2.41–2.61 Å
Te ×4 at 0.4580 0.4956 0.6391; neighbours 6 O at 1.90–1.95 Å
O ×4 at 0.2985 0.6381 0.1737; neighbours 1 Te at 1.93 Å, 3 La at 2.41–3.14 Å
O ×4 at 0.7150 0.6109 0.5636; neighbours 1 Te at 1.95 Å, 3 La at 2.49–2.71 Å
O ×4 at 0.6766 0.1331 0.7471; neighbours 1 Te at 1.90 Å, 2 La at 2.39–2.44 Å
O ×4 at 0.6673 0.4449 0.7773; neighbours 1 Te at 1.90 Å, 2 La at 2.43–2.50 Å
O ×4 at 0.2516 0.5852 0.5091; neighbours 1 Te at 1.95 Å, 3 La at 2.43–2.61 Å
O ×4 at 0.0627 0.1458 0.4821; neighbours 1 Te at 1.92 Å, 3 La at 2.37–3.34 Å
Volume 133.9 Å³ per formula unit, formation energy -2.803 eV/atom